LiCuF4 polymorphs (computed, ±0.9 kcal/mol)

1) P2_1/c, 66.1 Å³ per formula unit, relative energy 0.0 kcal/mol
   Li: 6 F at 1.92–2.18 Å
   Cu: 6 F at 1.75–2.32 Å
   F: 1 to 2 Cu at 1.75–2.32 Å, 1 to 2 Li at 1.92–2.18 Å

2) P-1, 70.4 Å³ per formula unit, relative energy 11.4 kcal/mol
   Li: 4 to 6 F at 1.83–2.10 Å
   Cu: 5 to 6 F at 1.70–2.30 Å
   F: 1 to 2 Cu at 1.70–2.30 Å, 0 to 2 Li at 1.83–2.10 Å

3) P2_1/c, 59.8 Å³ per formula unit, relative energy 0.1 kcal/mol
   Li: 6 F at 1.90–2.32 Å
   Cu: 6 F at 1.83–1.91 Å
   F: 1 to 2 Cu at 1.83–1.91 Å, 1 to 2 Li at 1.90–2.32 Å

4) Cm, 71.2 Å³ per formula unit, relative energy 10.6 kcal/mol
   Li: 5 F at 1.76–2.32 Å
   Cu: 6 F at 1.79–1.91 Å
   F: 1 to 2 Cu at 1.79–1.91 Å, 0 to 3 Li at 1.76–2.32 Å

5) I4/mcm, 62.1 Å³ per formula unit, relative energy 4.5 kcal/mol
   Li: 8 F at 2.22 Å
   Cu: 4 F at 1.75 Å
   F: 1 Cu at 1.75 Å, 2 Li at 2.22 Å

6) Pbcn, 59.8 Å³ per formula unit, relative energy 1.2 kcal/mol
   Li: 6 F at 1.97–2.09 Å
   Cu: 6 F at 1.84–1.90 Å
   F: 1 to 2 Cu at 1.84–1.90 Å, 1 to 2 Li at 1.97–2.09 Å

7) P-1, 69.6 Å³ per formula unit, relative energy 10.8 kcal/mol
   Li: 4 to 5 F at 1.82–2.24 Å
   Cu: 5 to 6 F at 1.72–2.24 Å
   F: 1 to 2 Cu at 1.72–2.24 Å, 0 to 2 Li at 1.82–2.24 Å

8) P1, 69.0 Å³ per formula unit, relative energy 10.1 kcal/mol
   Li: 4 F at 1.89–2.29 Å
   Cu: 6 F at 1.83–1.88 Å
   F: 1 to 2 Cu at 1.83–1.88 Å, 0 to 2 Li at 1.89–2.29 Å

---

Isostructural Li2CuEF6, E = Al, Ga and In, Fm-3m (No. 225) (±3 kJ/mol per atom)

- Li2CuAlF6: a 7.821 Å, volume per formula unit 119.6 Å³, E–F distance 1.78 Å, energy of formation -2723 kJ/mol
- Li2CuGaF6: a 7.987 Å, volume per formula unit 127.4 Å³, E–F distance 1.86 Å, energy of formation -2331 kJ/mol
- Li2CuInF6: a 8.351 Å, volume per formula unit 145.6 Å³, E–F distance 2.04 Å, energy of formation -2173 kJ/mol

---

Cu4OF6 polymorphs (±7 kJ/mol)

a) Cc, 120.9 Å³ per formula unit, relative energy 51.2 kJ/mol; a = 7.640 Å, b = 11.847 Å, c = 5.382 Å, β = 96.9 °
   Cu: 3 to 5 F at 1.84–2.35 Å, 1 O at 1.89–1.99 Å
   O: 4 Cu at 1.89–1.99 Å
   F: 2 to 3 Cu at 1.84–2.35 Å

b) C2/c, 118.3 Å³ per formula unit, relative energy 0.0 kJ/mol; a = 9.620 Å, b = 9.688 Å, c = 5.114 Å, β = 96.9 °
   Cu: 3 to 4 F at 1.89–2.33 Å, 1 O at 1.93 Å
   O: 4 Cu at 1.93 Å
   F: 2 to 4 Cu at 1.89–2.33 Å

---

CuF2 polymorphs (±0.5 kcal/mol)

A) P2_1/c, 33.9 Å³ per formula unit, energy above the lowest 0.0 kcal/mol; a = 3.302 Å, b = 4.514 Å, c = 5.314 Å, β = 121.1 °
   Cu (0.000, 0.500, 0.500): 6 F at 1.90–2.30 Å
   F (0.255, 0.200, 0.794): 3 Cu at 1.90–2.30 Å
B) Cmmm, 35.4 Å³ per formula unit, energy above the lowest 8.3 kcal/mol; a = 3.851 Å, b = 4.974 Å, c = 3.691 Å
   Cu (0.500, 0.500, 0.000): 4 F at 1.85–1.93 Å
   F (0.500, 0.000, 0.000): 2 Cu at 1.93 Å
   F (0.000, 0.000, 0.500): 2 Cu at 1.85 Å

---

LiCu6OF11 polymorphs (±12 kJ/mol)

1) P1, 208.6 Å³ per formula unit, relative energy 16.5 kJ/mol
   Li: 5 F at 1.82–2.07 Å
   Cu: 3 to 5 F at 1.85–2.33 Å, 0 to 1 O at 1.81–1.87 Å
   O: 3 Cu at 1.81–1.87 Å
   F: 1 to 3 Cu at 1.85–2.33 Å, 0 to 1 Li at 1.82–2.07 Å
2) P1, 209.4 Å³ per formula unit, relative energy 20.4 kJ/mol
   Li: 4 F at 1.85–2.18 Å, 1 O at 1.95 Å
   Cu: 4 to 6 F at 1.84–2.28 Å, 0 to 1 O at 1.87–1.94 Å
   O: 3 Cu at 1.87–1.94 Å, 1 Li at 1.95 Å
   F: 2 to 3 Cu at 1.84–2.28 Å, 0 to 1 Li at 1.85–2.18 Å
3) P1, 212.7 Å³ per formula unit, relative energy 96.6 kJ/mol
   Li: 5 F at 1.78–2.37 Å
   Cu: 4 to 5 F at 1.83–2.31 Å, 0 to 1 O at 1.84–1.89 Å
   O: 3 Cu at 1.84–1.89 Å
   F: 2 to 3 Cu at 1.83–2.31 Å, 0 to 1 Li at 1.78–2.37 Å
4) P1, 219.2 Å³ per formula unit, relative energy 7.2 kJ/mol
   Li: 5 F at 1.83–2.05 Å
   Cu: 3 to 6 F at 1.87–2.35 Å, 0 to 1 O at 1.85 Å
   O: 3 Cu at 1.85 Å
   F: 2 to 3 Cu at 1.87–2.35 Å, 0 to 1 Li at 1.83–2.05 Å
5) P1, 205.1 Å³ per formula unit, relative energy 12.5 kJ/mol
   Li: 5 F at 1.84–2.12 Å, 1 O at 1.86 Å
   Cu: 4 to 6 F at 1.85–2.34 Å, 0 to 1 O at 1.89–1.94 Å
   O: 1 Li at 1.86 Å, 3 Cu at 1.89–1.94 Å
   F: 2 to 3 Cu at 1.85–2.34 Å, 0 to 1 Li at 1.84–2.12 Å
6) P1, 212.4 Å³ per formula unit, relative energy 27.8 kJ/mol
   Li: 4 F at 1.81–1.88 Å
   Cu: 4 to 5 F at 1.88–2.35 Å, 0 to 1 O at 1.81–1.87 Å
   O: 3 Cu at 1.81–1.87 Å
   F: 2 to 3 Cu at 1.88–2.35 Å, 0 to 1 Li at 1.81–1.88 Å
7) P1, 211.1 Å³ per formula unit, relative energy 12.5 kJ/mol
   Li: 6 F at 1.85–2.07 Å
   Cu: 4 to 6 F at 1.88–2.36 Å, 0 to 1 O at 1.85 Å
   O: 3 Cu at 1.85 Å
   F: 2 to 3 Cu at 1.88–2.36 Å, 0 to 1 Li at 1.85–2.07 Å
8) P1, 208.9 Å³ per formula unit, relative energy 0.0 kJ/mol
   Li: 5 F at 1.82–2.30 Å, 1 O at 1.93 Å
   Cu: 5 to 6 F at 1.86–2.33 Å, 0 to 1 O at 1.85–1.92 Å
   O: 3 Cu at 1.85–1.92 Å, 1 Li at 1.93 Å
   F: 0 to 1 Li at 1.82–2.30 Å, 2 to 3 Cu at 1.86–2.33 Å

---

Li2Cu2F7 polymorphs (±7 kJ/mol)

a) P-1, 129.2 Å³ per formula unit, relative energy 0.0 kJ/mol; a = 5.087 Å, b = 6.553 Å, c = 8.391 Å, α = 71.0 °, β = 77.7 °, γ = 84.9 °
   Li: 4 F at 1.78–1.97 Å
   Cu: 6 F at 1.80–2.20 Å
   F: 0 to 2 Li at 1.78–1.97 Å, 1 to 3 Cu at 1.80–2.20 Å

b) Cm, 140.3 Å³ per formula unit, relative energy 28.9 kJ/mol; a = 11.886 Å, b = 2.989 Å, c = 9.572 Å, β = 124.4 °
   Li: 4 to 5 F at 1.79–2.07 Å
   Cu: 6 F at 1.83–2.11 Å
   F: 0 to 3 Li at 1.79–2.07 Å, 1 to 3 Cu at 1.83–2.11 Å

c) P1, 114.8 Å³ per formula unit, relative energy 0.3 kJ/mol; a = 5.008 Å, b = 7.246 Å, c = 12.694 Å, α = 85.5 °, β = 88.8 °, γ = 89.8 °
   Li: 4 to 6 F at 1.81–2.35 Å
   Cu: 6 F at 1.84–2.19 Å
   F: 1 to 2 Cu at 1.84–2.19 Å, 1 to 2 Li at 1.81–2.35 Å

d) Pna2_1, 118.1 Å³ per formula unit, relative energy 54.2 kJ/mol; a = 12.145 Å, b = 5.887 Å, c = 6.605 Å
   Li: 4 to 5 F at 1.83–2.18 Å
   Cu: 5 to 6 F at 1.84–2.29 Å
   F: 1 to 2 Cu at 1.84–2.29 Å, 1 to 2 Li at 1.83–2.18 Å

---

Relaxed crystal structures (±0.03 eV per atom)

Li2Cu2F7
Space group P1 (No. 1), 22 atoms in the conventional cell
Cell: a = 3.723 Å, b = 5.591 Å, c = 12.590 Å, α = 84.56 °, β = 89.95 °, γ = 89.55 °
Li ×1 at 0.2385 0.3503 0.1533; neighbours 5 F at 1.81–2.19 Å
Li ×1 at 0.2554 0.1397 0.4544; neighbours 4 F at 1.92–2.00 Å
Li ×1 at 0.0076 0.6378 0.5496; neighbours 3 F at 1.78–1.80 Å
Li ×1 at 0.7345 0.9144 0.8472; neighbours 5 F at 1.80–2.15 Å
Cu ×1 at 0.2344 0.4932 0.9038; neighbours 4 F at 1.83–1.93 Å
Cu ×1 at 0.2353 0.1277 0.6820; neighbours 6 F at 1.85–1.87 Å
Cu ×1 at 0.7386 0.4919 0.3196; neighbours 6 F at 1.83–1.88 Å
Cu ×1 at 0.7409 0.9534 0.0978; neighbours 4 F at 1.84–1.93 Å
F ×1 at 0.7385 0.0918 0.9597; neighbours 1 Li at 1.80 Å, 1 Cu at 1.84 Å
F ×1 at 0.2356 0.9019 0.8012; neighbours 1 Cu at 1.87 Å, 2 Li at 1.95 Å
F ×1 at 0.2316 0.3785 0.7694; neighbours 2 Cu at 1.86 Å
F ×1 at 0.2390 0.9043 0.5807; neighbours 2 Li at 1.80–1.97 Å, 1 Cu at 1.87 Å
F ×1 at 0.2389 0.4658 0.3143; neighbours 2 Cu at 1.87 Å, 1 Li at 2.19 Å
F ×1 at 0.2401 0.0322 0.1129; neighbours 1 Li at 1.90 Å, 2 Cu at 1.93 Å
F ×1 at 0.2376 0.3534 0.5649; neighbours 2 Li at 1.79–1.92 Å, 1 Cu at 1.85 Å
F ×1 at 0.7269 0.6677 0.4349; neighbours 1 Li at 1.78 Å, 1 Cu at 1.83 Å
F ×1 at 0.7336 0.5786 0.8872; neighbours 1 Li at 1.90 Å, 2 Cu at 1.93 Å
F ×1 at 0.7354 0.1116 0.6923; neighbours 2 Cu at 1.87 Å, 1 Li at 2.15 Å
F ×1 at 0.7472 0.2034 0.4074; neighbours 1 Cu at 1.87 Å, 2 Li at 1.95–2.00 Å
F ×1 at 0.7391 0.3265 0.1959; neighbours 1 Cu at 1.88 Å, 2 Li at 1.94 Å
F ×1 at 0.7390 0.7791 0.2311; neighbours 2 Cu at 1.86 Å
F ×1 at 0.2324 0.5765 0.0405; neighbours 1 Li at 1.81 Å, 1 Cu at 1.83 Å
Volume 130.4 Å³ per formula unit, formation energy -23.46 eV per formula unit

CdPt3O4
Space group Pm-3n (No. 223), 16 atoms in the conventional cell
Cell: a = 5.761 Å
Cd ×2 at 0.0000 0.0000 0.0000; neighbours 8 O at 2.49 Å
Pt ×6 at 0.2500 0.0000 0.5000; neighbours 4 O at 2.04 Å
O ×8 at 0.2500 0.2500 0.2500; neighbours 3 Pt at 2.04 Å, 2 Cd at 2.49 Å
Volume 95.6 Å³ per formula unit, formation energy -4.67 eV per formula unit
Same arrangement of atoms: Pd3EuS4, BaPt3O4, CaPd3O4, Pd3SmS4

Li6CrB3O9
Space group P2_1/c (No. 14), 76 atoms in the conventional cell
Cell: a = 6.868 Å, b = 16.368 Å, c = 6.316 Å, β = 103.08 °
Li ×4 at 0.4290 0.9946 0.8255; neighbours 4 O at 1.78–1.97 Å
Li ×4 at 0.3615 0.5545 0.9015; neighbours 5 O at 1.89–2.34 Å
Li ×4 at 0.1827 0.4639 0.5481; neighbours 4 O at 1.89–2.46 Å
Li ×4 at 0.2320 0.7027 0.8820; neighbours 4 O at 1.85–1.99 Å
Li ×4 at 0.1037 0.2891 0.5518; neighbours 5 O at 2.01–2.41 Å
Li ×4 at 0.0470 0.9503 0.6616; neighbours 3 O at 1.85–1.87 Å
Cr ×4 at 0.4478 0.1934 0.8345; neighbours 6 O at 1.92–2.32 Å
B ×4 at 0.4193 0.3632 0.8455; neighbours 3 O at 1.36–1.39 Å
B ×4 at 0.2212 0.8705 0.0087; neighbours 3 O at 1.35–1.39 Å
B ×4 at 0.0746 0.1110 0.6931; neighbours 3 O at 1.36–1.40 Å
O ×4 at 0.5079 0.6631 0.9445; neighbours 1 B at 1.38 Å, 1 Cr at 1.92 Å, 2 Li at 1.96–2.03 Å
O ×4 at 0.3969 0.5844 0.5506; neighbours 1 B at 1.39 Å, 4 Li at 1.94–2.46 Å, 1 Cr at 2.12 Å
O ×4 at 0.3898 0.4443 0.8074; neighbours 1 B at 1.36 Å, 4 Li at 1.85–2.21 Å
O ×4 at 0.3962 0.3040 0.6845; neighbours 1 B at 1.39 Å, 1 Li at 2.01 Å, 2 Cr at 2.04–2.32 Å
O ×4 at 0.2548 0.7103 0.5739; neighbours 1 B at 1.39 Å, 3 Li at 1.85–2.41 Å, 1 Cr at 2.01 Å
O ×4 at 0.1931 0.0447 0.7510; neighbours 1 B at 1.36 Å, 3 Li at 1.78–1.90 Å
O ×4 at 0.1508 0.1891 0.7510; neighbours 1 B at 1.40 Å, 1 Cr at 1.99 Å, 2 Li at 2.03–2.05 Å
O ×4 at 0.1169 0.6016 0.9257; neighbours 1 B at 1.37 Å, 3 Li at 1.87–1.89 Å
O ×4 at 0.9634 0.3991 0.5794; neighbours 1 B at 1.35 Å, 3 Li at 1.85–2.07 Å
Volume 172.9 Å³ per formula unit, formation energy -46.89 eV per formula unit

---

Mixtures of solids and their lowest-energy products at 0 K

CuF2 + ZnF2: no products of lower energy found
2 MoCl6 + 3 Th -> 2 Mo + 3 ThCl4   -26.53 ± 0.3 eV

---

Median bond lengths in relaxed crystals

bond     neighbours  average length, median (Å)  average length, middle 80% (Å)  crystals  example
Cu(I)–F  6           2.20                        2.14–2.24                       21        K2CuYF6

---

Relaxed crystal structures (±3 kJ/mol per atom)

### Na2CuVF7
Space group P2_1/c (No. 14), 44 atoms in the conventional cell
Cell: a = 7.099 Å, b = 7.527 Å, c = 10.350 Å, β = 90.32 °
Na ×2 at 0.0000 0.5000 0.5000; neighbours 6 F at 2.34–2.58 Å
Na ×2 at 0.5000 0.5000 0.5000; neighbours 6 F at 2.35–2.60 Å
Na ×4 at 0.2491 0.2105 0.2588; neighbours 7 F at 2.23–2.60 Å
V ×4 at 0.2507 0.7099 0.2657; neighbours 6 F at 1.91–1.95 Å
Cu ×2 at 0.0000 0.0000 0.5000; neighbours 6 F at 1.88–2.17 Å
Cu ×2 at 0.5000 0.0000 0.5000; neighbours 6 F at 1.90–2.20 Å
F ×4 at 0.2488 0.0843 0.4847; neighbours 2 Cu at 1.88 Å, 1 Na at 2.52 Å
F ×4 at 0.2502 0.9342 0.1759; neighbours 1 V at 1.93 Å, 3 Na at 2.25–2.60 Å
F ×4 at 0.2500 0.4792 0.3507; neighbours 1 V at 1.95 Å, 3 Na at 2.23–2.37 Å
F ×4 at 0.9515 0.1372 0.3449; neighbours 1 V at 1.91 Å, 1 Cu at 1.94 Å, 1 Na at 2.36 Å
F ×4 at 0.4530 0.8584 0.6486; neighbours 1 Cu at 1.90 Å, 1 V at 1.95 Å, 1 Na at 2.37 Å
F ×4 at 0.0466 0.7634 0.3851; neighbours 1 V at 1.95 Å, 1 Cu at 2.17 Å, 2 Na at 2.34–2.60 Å
F ×4 at 0.5444 0.2383 0.6201; neighbours 1 V at 1.91 Å, 1 Cu at 2.20 Å, 2 Na at 2.35–2.58 Å
Volume 138.3 Å³ per formula unit, formation energy -2962 kJ/mol

### NaCuZr2F11
Space group P1 (No. 1), 15 atoms in the conventional cell
Cell: a = 5.444 Å, b = 5.752 Å, c = 7.632 Å, α = 110.65 °, β = 96.48 °, γ = 106.35 °
Na ×1 at 0.9995 0.0001 1.0000; neighbours 6 F at 2.18–2.48 Å
Zr ×1 at 0.5140 0.7320 0.2361; neighbours 7 F at 1.94–2.14 Å
Zr ×1 at 0.4861 0.2674 0.7635; neighbours 7 F at 1.94–2.14 Å
Cu ×1 at 0.9997 0.4994 0.4996; neighbours 6 F at 1.91–2.29 Å
F ×1 at 0.7649 0.1913 0.8895; neighbours 1 Zr at 1.94 Å, 1 Na at 2.18 Å
F ×1 at 0.2483 0.5127 0.3430; neighbours 1 Cu at 1.91 Å, 1 Zr at 2.08 Å
F ×1 at 0.8035 0.0682 0.2824; neighbours 1 Zr at 2.01 Å, 1 Cu at 2.29 Å, 1 Na at 2.47 Å
F ×1 at 0.2355 0.8128 0.1142; neighbours 1 Zr at 1.94 Å, 1 Na at 2.18 Å
F ×1 at 0.3515 0.3338 0.0238; neighbours 2 Zr at 2.14 Å, 1 Na at 2.23 Å
F ×1 at 0.7515 0.4871 0.6565; neighbours 1 Cu at 1.91 Å, 1 Zr at 2.08 Å
F ×1 at 0.2117 0.3860 0.6508; neighbours 1 Cu at 1.93 Å, 1 Zr at 2.03 Å
F ×1 at 0.7879 0.6122 0.3479; neighbours 1 Cu at 1.93 Å, 1 Zr at 2.03 Å
F ×1 at 0.1962 0.9313 0.7165; neighbours 1 Zr at 2.01 Å, 1 Cu at 2.29 Å, 1 Na at 2.48 Å
F ×1 at 0.5032 0.9992 0.5013; neighbours 2 Zr at 2.08 Å
F ×1 at 0.6466 0.6664 0.9751; neighbours 2 Zr at 2.14 Å, 1 Na at 2.24 Å
Volume 208.5 Å³ per formula unit, formation energy -4988 kJ/mol